Lowest-energy products of mixtures of solids, 0 K (computed)

FeBr3 + AsBr3: no products of lower energy found
32 NbI5 + 40 Ti → 17 Nb + 5 Nb3I8 + 40 TiI3   -8994 ± 80 kJ/mol
3 MnBr2 + 2 La → 3 Mn + 2 LaBr3   -620 ± 20 kJ/mol
Ag2S + Sr → 2 Ag + SrS   -450 ± 13 kJ/mol
Ho2O3 + Ta: no products of lower energy found
V2O5 + Pr2O3 → 2 PrVO4   -306 ± 19 kJ/mol
PbS2 + 2 Be → Pb + 2 BeS   -427 ± 16 kJ/mol
IrF3 + YF3: no products of lower energy found
EuBr3 + Ag → AgBr + EuBr2   -59 ± 10 kJ/mol
NdI3 + TlI: no products of lower energy found

---

Polymorphs of Li2FeBr4 (±7 meV/atom)

a) Imma, 163.4 Å³ per formula unit, energy above the lowest 7 meV/atom
   Li: 4 Br at 2.47–2.53 Å
   Li: 6 Br at 2.67–2.71 Å
   Fe: 6 Br at 2.58–2.66 Å
   Br: 3 Li at 2.47–2.67 Å, 1 Fe at 2.58 Å
   Br: 2 Li at 2.53–2.71 Å, 2 Fe at 2.66 Å

b) Cmmm, 156.9 Å³ per formula unit, energy above the lowest 0 meV/atom
   Li: 6 Br at 2.70 Å
   Fe: 6 Br at 2.62 Å
   Br: 2 Fe at 2.63 Å, 2 Li at 2.70 Å
   Br: 1 Fe at 2.62 Å, 4 Li at 2.70 Å

---

Lowest-energy products of mixtures of solids, 0 K

2 FeBr3 + 3 Cd → 2 Fe + 3 CdBr2   -410 ± 20 kJ/mol
SbF5 + VF5: no products of lower energy found
Yb2Se3 + EuSe: no products of lower energy found

---

FeBr3 + BiBr3: no products of lower energy found

3 H2S + 2 Nd = 3 H2 + Nd2S3
Formation energies (eV): H2S −0.573; Nd 0.000; H2 0.000; Nd2S3 −12.107.
ΔE = 3×(0.000) + 1×(−12.107) − 3×(−0.573) − 2×(0.000) ≈ −10.39 ± 0.6 eV

CaO + Eu: no products of lower energy found

Zn3N2 + BN: no products of lower energy found

CaCl2 + ScCl3: no products of lower energy found

2 CoO + Th = 2 Co + ThO2
Formation energies (eV): CoO −2.41; Th 0.00; Co 0.00; ThO2 −12.79.
ΔE = 2×(0.00) + 1×(−12.79) − 2×(−2.41) − 1×(0.00) = −7.97 ± 0.1 eV

GdBr3 + RbBr: no products of lower energy found

Re2O7 + Np2O5: no products of lower energy found